## Crystal structures (calculated, ±0.05 eV per atom)

Li5Co2MnO8
Space group C2/m (No. 12), 32 atoms in the conventional cell
Cell: a = 9.697 Å, b = 5.604 Å, c = 5.660 Å, β = 124.57 °
Li ×2 at 0.0000 0.5000 0.5000; neighbours 6 O at 2.08–2.10 Å
Li ×2 at 0.0000 0.0000 0.5000; neighbours 6 O at 2.00 Å
Li ×4 at 0.7500 0.7500 0.5000; neighbours 6 O at 2.07–2.12 Å
Li ×2 at 0.0000 0.5000 0.0000; neighbours 6 O at 1.99 Å
Mn ×2 at 0.0000 0.0000 0.0000; neighbours 6 O at 1.89–1.92 Å
Co ×4 at 0.7500 0.2500 0.0000; neighbours 6 O at 1.87–1.92 Å
O ×4 at 0.7511 0.5000 0.7820; neighbours 2 Co at 1.87 Å, 4 Li at 1.99–2.12 Å
O ×4 at 0.2599 0.5000 0.7776; neighbours 1 Mn at 1.92 Å, 2 Co at 1.92 Å, 3 Li at 2.07 Å
O ×8 at 0.0102 0.2378 0.7735; neighbours 1 Mn at 1.89 Å, 1 Co at 1.92 Å, 4 Li at 1.99–2.10 Å
Volume 126.6 Å³ per formula unit, formation energy -30.15 eV per formula unit

ScCu2Si2
Space group I4/mmm (No. 139), 10 atoms in the conventional cell
Cell: a = 3.796 Å, c = 10.061 Å
Sc ×2 at 0.5000 0.5000 0.5000; neighbours 8 Si at 2.91 Å, 8 Cu at 3.15 Å, 4 Sc at 3.80 Å
Cu ×4 at 0.5000 0.0000 0.2500; neighbours 4 Si at 2.35 Å, 4 Cu at 2.68 Å, 4 Sc at 3.15 Å
Si ×4 at 0.5000 0.5000 0.1127; neighbours 1 Si at 2.27 Å, 4 Cu at 2.35 Å, 4 Sc at 2.91 Å
Volume 72.5 Å³ per formula unit, formation energy -2.39 eV per formula unit
Same arrangement of atoms: YbMn2Si2, DyAg2Si2, SrCd2Ge2, PuRh2Si2

AlVO3
Space group Pnma (No. 62), 20 atoms in the conventional cell
Cell: a = 5.145 Å, b = 6.870 Å, c = 4.956 Å
Al ×4 at 0.5000 0.0000 0.0000; neighbours 6 O at 1.84–1.92 Å
V ×4 at 0.9406 0.7500 0.9931; neighbours 8 O at 1.98–2.55 Å
O ×4 at 0.4346 0.2500 0.1158; neighbours 2 Al at 1.84 Å, 2 V at 1.98–2.00 Å
O ×8 at 0.1740 0.5558 0.1670; neighbours 2 Al at 1.91 Å, 3 V at 1.99–2.55 Å
Volume 43.8 Å³ per formula unit, formation energy -14.60 eV per formula unit

Zn3Fe2Si4O14
Space group C2/c (No. 15), 92 atoms in the conventional cell
Cell: a = 16.197 Å, b = 7.679 Å, c = 9.688 Å, β = 122.30 °
Zn ×8 at 0.3301 0.3882 0.0980; neighbours 4 O at 1.92–2.15 Å
Zn ×4 at 0.5000 0.8952 0.7500; neighbours 4 O at 2.00–2.09 Å
Fe ×4 at 0.5000 0.2954 0.7500; neighbours 6 O at 1.93–2.06 Å
Fe ×4 at 0.0000 0.0000 0.0000; neighbours 6 O at 1.89–2.25 Å
Si ×8 at 0.6821 0.2115 0.7084; neighbours 4 O at 1.61 Å
Si ×8 at 0.1211 0.6423 0.1019; neighbours 4 O at 1.61–1.66 Å
O ×8 at 0.4318 0.2714 0.3301; neighbours 1 Si at 1.66 Å, 2 Zn at 2.09–2.15 Å, 1 Fe at 2.25 Å
O ×8 at 0.5813 0.5390 0.4184; neighbours 2 Fe at 1.89–1.93 Å, 1 Zn at 1.92 Å
O ×8 at 0.4490 0.9100 0.0874; neighbours 1 Si at 1.61 Å, 1 Zn at 2.00 Å, 1 Fe at 2.06 Å
O ×8 at 0.4051 0.6588 0.3264; neighbours 1 Si at 1.61 Å, 2 Fe at 1.98–2.06 Å
O ×8 at 0.7205 0.7771 0.6264; neighbours 2 Si at 1.61 Å
O ×8 at 0.3455 0.9836 0.2658; neighbours 2 Si at 1.62–1.64 Å
O ×8 at 0.7966 0.6966 0.9357; neighbours 1 Si at 1.61 Å, 2 Zn at 2.00 Å
Volume 254.6 Å³ per formula unit, formation energy -56.00 eV per formula unit


## Crystal structures (±0.03 eV/atom)

Li5CoMn2O8
Space group Cm (No. 8), 32 atoms in the conventional cell
Cell: a = 19.127 Å, b = 2.839 Å, c = 4.892 Å, β = 93.37 °
Li ×2; neighbours 6 O at 1.87–2.36 Å
Li ×2; neighbours 6 O at 1.86–2.39 Å
Li ×2; neighbours 6 O at 1.87–2.43 Å
Li ×2; neighbours 6 O at 1.86–2.38 Å
Li ×2; neighbours 6 O at 1.98–2.06 Å
Mn ×2; neighbours 6 O at 1.86–1.94 Å
Mn ×2; neighbours 6 O at 1.90–1.92 Å
Co ×2; neighbours 6 O at 1.91 Å
O ×2; neighbours 4 Li at 1.90–1.98 Å, 2 Mn at 1.94 Å
O ×2; neighbours 2 Mn at 1.91 Å, 1 Co at 1.92 Å, 3 Li at 2.38 Å
O ×2; neighbours 1 Mn at 1.87 Å, 5 Li at 1.87–2.05 Å
O ×2; neighbours 1 Mn at 1.90 Å, 2 Co at 1.92 Å, 3 Li at 2.21–2.39 Å
O ×2; neighbours 2 Mn at 1.92 Å, 1 Co at 1.92 Å, 3 Li at 2.24–2.39 Å
O ×2; neighbours 5 Li at 1.86–2.06 Å, 1 Mn at 1.86 Å
O ×2; neighbours 1 Mn at 1.90 Å, 2 Co at 1.91 Å, 3 Li at 2.36–2.43 Å
O ×2; neighbours 4 Li at 1.92–1.99 Å, 2 Mn at 1.94 Å
Volume 132.6 Å³ per formula unit, formation energy -2.003 eV/atom

K5Mo6IO29
Space group P-1 (No. 2), 82 atoms in the conventional cell
Cell: a = 7.340 Å, b = 10.014 Å, c = 17.596 Å, α = 87.01 °, β = 84.63 °, γ = 77.67 °
K ×2; neighbours 10 O at 2.73–3.30 Å
K ×2; neighbours 9 O at 2.66–3.42 Å
K ×2; neighbours 8 O at 2.65–3.52 Å
K ×2; neighbours 9 O at 2.68–3.24 Å
K ×2; neighbours 9 O at 2.67–3.14 Å
Mo ×2; neighbours 6 O at 1.71–2.34 Å
Mo ×2; neighbours 6 O at 1.72–2.33 Å
Mo ×2; neighbours 6 O at 1.71–2.35 Å
Mo ×2; neighbours 6 O at 1.71–2.35 Å
Mo ×2; neighbours 6 O at 1.71–2.30 Å
Mo ×2; neighbours 6 O at 1.71–2.35 Å
I ×2; neighbours 6 O at 1.87–1.89 Å
O ×2; neighbours 1 Mo at 1.71 Å, 2 K at 2.67–3.16 Å
O ×2; neighbours 1 Mo at 1.73 Å, 3 K at 2.67–3.10 Å
O ×2; neighbours 1 Mo at 1.72 Å, 2 K at 2.87–2.98 Å
O ×2; neighbours 1 Mo at 1.72 Å, 2 K at 2.71–2.74 Å
O ×2; neighbours 1 Mo at 1.71 Å, 2 K at 2.65–3.24 Å
O ×2; neighbours 1 Mo at 1.72 Å, 3 K at 2.83–2.94 Å
O ×2; neighbours 1 Mo at 1.71 Å, 1 K at 2.77 Å
O ×2; neighbours 1 Mo at 1.71 Å, 2 K at 2.71–3.52 Å
O ×2; neighbours 1 Mo at 1.71 Å, 2 K at 2.66–3.13 Å
O ×2; neighbours 1 Mo at 1.72 Å, 3 K at 2.81–3.13 Å
O ×2; neighbours 1 Mo at 1.72 Å, 2 K at 2.72–2.81 Å
O ×2; neighbours 1 Mo at 1.71 Å, 2 K at 2.72–2.75 Å
O ×2; neighbours 1 I at 1.88 Å, 2 Mo at 2.28–2.33 Å
O ×2; neighbours 1 I at 1.87 Å, 2 Mo at 2.29–2.35 Å
O ×2; neighbours 1 I at 1.88 Å, 2 Mo at 2.31–2.35 Å, 1 K at 3.27 Å
O ×2; neighbours 1 I at 1.88 Å, 2 Mo at 2.30–2.34 Å, 1 K at 2.98 Å
O ×2; neighbours 1 I at 1.89 Å, 2 Mo at 2.30–2.35 Å, 1 K at 3.19 Å
O ×2; neighbours 1 I at 1.88 Å, 2 Mo at 2.26–2.34 Å
O ×2; neighbours 2 Mo at 1.89–1.95 Å, 1 K at 3.14 Å
O ×2; neighbours 2 Mo at 1.89–1.97 Å, 1 K at 2.68 Å
O ×2; neighbours 2 Mo at 1.89–1.95 Å, 1 K at 2.67 Å
O ×2; neighbours 2 Mo at 1.88–1.96 Å, 1 K at 2.73 Å
O ×2; neighbours 2 Mo at 1.88–1.96 Å, 1 K at 3.30 Å
O ×2; neighbours 2 Mo at 1.89–1.95 Å, 1 K at 2.71 Å
O ×2; neighbours 3 K at 2.80–3.32 Å
O ×2; neighbours 3 K at 2.78–3.42 Å
O ×2; neighbours 2 O at 1.26 Å, 1 K at 3.06 Å
O ×2; neighbours 1 O at 1.26 Å, 1 K at 2.97 Å
O ×2; neighbours 1 O at 1.26 Å, 2 K at 2.88–2.90 Å
Volume 628.6 Å³ per formula unit, formation energy -1.523 eV/atom

Cu4Bi4S9
Space group Pnma (No. 62), 68 atoms in the conventional cell
Cell: a = 32.262 Å, b = 3.916 Å, c = 11.295 Å
Cu ×4; neighbours 4 S at 2.29–2.31 Å
Cu ×4; neighbours 4 S at 2.33–2.44 Å
Cu ×4; neighbours 4 S at 2.23–2.80 Å
Cu ×4; neighbours 4 S at 2.25–2.38 Å
Bi ×4; neighbours 6 S at 2.65–3.18 Å
Bi ×4; neighbours 7 S at 2.60–3.19 Å
Bi ×4; neighbours 5 S at 2.54–3.09 Å
Bi ×4; neighbours 5 S at 2.59–2.85 Å
S ×4; neighbours 2 Cu at 2.23–2.29 Å, 2 Bi at 2.69 Å
S ×4; neighbours 2 Cu at 2.31 Å, 3 Bi at 2.59–3.09 Å
S ×4; neighbours 1 Cu at 2.25 Å, 3 Bi at 2.54–2.85 Å
S ×4; neighbours 3 Cu at 2.30–2.80 Å, 2 Bi at 2.60–2.69 Å
S ×4; neighbours 3 Cu at 2.41–2.44 Å, 4 Bi at 2.97–3.18 Å
S ×4; neighbours 1 Cu at 2.33 Å, 4 Bi at 2.78–3.19 Å
S ×4; neighbours 1 S at 2.10 Å, 1 Cu at 2.30 Å, 2 Bi at 2.81 Å
S ×4; neighbours 3 Bi at 2.65–2.93 Å
S ×4; neighbours 1 S at 2.10 Å, 3 Cu at 2.26–2.38 Å
Volume 356.8 Å³ per formula unit, formation energy -0.292 eV/atom

Ag2MgEu2W4O16
Space group C2/m (No. 12), 50 atoms in the conventional cell
Cell: a = 10.621 Å, b = 11.326 Å, c = 7.257 Å, β = 128.25 °
Eu ×4; neighbours 8 O at 2.42–2.77 Å
Mg ×2; neighbours 6 O at 2.02–2.28 Å
Ag ×4; neighbours 4 O at 2.25–2.68 Å
W ×4; neighbours 6 O at 1.78–2.21 Å
W ×4; neighbours 6 O at 1.75–2.21 Å
O ×8; neighbours 2 W at 1.94–1.98 Å, 1 Eu at 2.52 Å
O ×8; neighbours 1 W at 1.75 Å, 1 Eu at 2.42 Å
O ×8; neighbours 1 W at 1.84 Å, 1 Mg at 2.02 Å, 1 Eu at 2.60 Å, 1 Ag at 2.68 Å
O ×4; neighbours 3 W at 2.21 Å, 1 Mg at 2.28 Å, 1 Ag at 2.42 Å
O ×4; neighbours 1 W at 1.78 Å, 1 Ag at 2.25 Å, 2 Eu at 2.77 Å
Volume 342.8 Å³ per formula unit, formation energy -2.278 eV/atom


## Crystal structures (±1.5 kcal/mol per atom)

Li9Co5Mn2O16
Space group P1 (No. 1), 32 atoms in the conventional cell
Cell: a = 5.625 Å, b = 6.320 Å, c = 7.504 Å, α = 86.37 °, β = 79.21 °, γ = 77.15 °
Li ×1 at 0.0653 0.1325 0.6108; neighbours 6 O at 1.92–2.19 Å
Li ×1 at 0.8045 0.6085 0.1367; neighbours 6 O at 1.99–2.22 Å
Li ×1 at 0.5644 0.1346 0.6004; neighbours 6 O at 1.97–2.25 Å
Li ×1 at 0.9284 0.8838 0.3833; neighbours 6 O at 2.01–2.16 Å
Li ×1 at 0.6867 0.3814 0.8764; neighbours 6 O at 2.03–2.11 Å
Li ×1 at 0.4388 0.8765 0.3825; neighbours 6 O at 1.98–2.15 Å
Li ×1 at 0.3242 0.6048 0.1371; neighbours 6 O at 1.98–2.22 Å
Li ×1 at 0.1862 0.3799 0.8726; neighbours 6 O at 2.01–2.10 Å
Li ×1 at 0.6214 0.2565 0.2581; neighbours 6 O at 1.97–2.10 Å
Mn ×1 at 0.9963 0.0035 0.0031; neighbours 6 O at 1.83–1.94 Å, 1 Mn at 2.79 Å
Mn ×1 at 0.5006 0.0039 0.0031; neighbours 6 O at 1.83–1.95 Å, 1 Mn at 2.79 Å
Co ×1 at 0.7495 0.4993 0.4979; neighbours 6 O at 1.90–1.94 Å
Co ×1 at 0.2518 0.4990 0.4980; neighbours 6 O at 1.90–1.94 Å
Co ×1 at 0.3755 0.7492 0.7485; neighbours 6 O at 1.90–1.92 Å
Co ×1 at 0.1249 0.2481 0.2521; neighbours 6 O at 1.89–1.95 Å
Co ×1 at 0.8754 0.7495 0.7494; neighbours 6 O at 1.88–1.95 Å
O ×1 at 0.2826 0.0443 0.8268; neighbours 1 Co at 1.92 Å, 2 Mn at 1.93 Å, 3 Li at 2.10–2.24 Å
O ×1 at 0.0337 0.5416 0.3249; neighbours 3 Co at 1.90–1.92 Å, 3 Li at 2.04–2.16 Å
O ×1 at 0.7803 0.0493 0.8289; neighbours 2 Mn at 1.91 Å, 1 Co at 1.95 Å, 3 Li at 2.08–2.25 Å
O ×1 at 0.1547 0.7954 0.5789; neighbours 3 Co at 1.90–1.93 Å, 3 Li at 2.09 Å
O ×1 at 0.9216 0.2903 0.0630; neighbours 1 Mn at 1.83 Å, 1 Co at 1.95 Å, 4 Li at 2.01–2.07 Å
O ×1 at 0.6578 0.7973 0.5782; neighbours 3 Co at 1.90–1.94 Å, 3 Li at 2.05–2.09 Å
O ×1 at 0.5264 0.5623 0.3305; neighbours 2 Co at 1.90 Å, 4 Li at 1.97–1.99 Å
O ×1 at 0.4019 0.2900 0.0628; neighbours 1 Mn at 1.83 Å, 1 Co at 1.95 Å, 4 Li at 2.02–2.08 Å
O ×1 at 0.8537 0.2034 0.4310; neighbours 2 Co at 1.89 Å, 4 Li at 1.93–2.01 Å
O ×1 at 0.5909 0.7046 0.9245; neighbours 2 Co at 1.92 Å, 1 Mn at 1.95 Å, 3 Li at 2.03–2.15 Å
O ×1 at 0.3294 0.2030 0.4305; neighbours 2 Co at 1.89 Å, 4 Li at 1.92–2.05 Å
O ×1 at 0.7253 0.9368 0.1657; neighbours 2 Mn at 1.87 Å, 4 Li at 2.04–2.15 Å
O ×1 at 0.4679 0.4573 0.6727; neighbours 3 Co at 1.90–1.92 Å, 3 Li at 2.07–2.11 Å
O ×1 at 0.2190 0.9487 0.1729; neighbours 2 Mn at 1.91 Å, 1 Co at 1.95 Å, 3 Li at 2.14 Å
O ×1 at 0.0947 0.7054 0.9235; neighbours 2 Co at 1.92 Å, 1 Mn at 1.94 Å, 3 Li at 2.05–2.22 Å
O ×1 at 0.9659 0.4591 0.6753; neighbours 3 Co at 1.88–1.94 Å, 3 Li at 2.07 Å
Volume 255.4 Å³ per formula unit, formation energy -1403 kcal/mol

---

Cs2AgGdCl6
Space group Fm-3m (No. 225), 40 atoms in the conventional cell
Cell: a = 10.679 Å
Cs ×8 at 0.7500 0.2500 0.2500; neighbours 12 Cl at 3.78 Å
Gd ×4 at 0.0000 0.5000 0.5000; neighbours 6 Cl at 2.64 Å
Ag ×4 at 0.0000 0.0000 0.5000; neighbours 6 Cl at 2.70 Å
Cl ×24 at 0.7471 0.0000 0.5000; neighbours 1 Gd at 2.64 Å, 1 Ag at 2.70 Å, 4 Cs at 3.78 Å
Volume 304.5 Å³ per formula unit, formation energy -500 kcal/mol
Same arrangement of atoms: Cs2NaPrF6, K2LiScCl6, K2CuCeCl6, Cs2RbYBr6

---

Li9Mn7Cr12O48
Space group P1 (No. 1), 76 atoms in the conventional cell
Cell: a = 5.122 Å, b = 10.185 Å, c = 17.176 Å, α = 90.28 °, β = 90.33 °, γ = 92.68 °
Li: neighbours 5 to 6 O at 1.97–2.43 Å
Mn: neighbours 6 O at 1.90–2.22 Å
Cr: neighbours 4 O at 1.59–1.74 Å
O: neighbours 1 Cr at 1.59–1.74 Å, 0 to 2 Li at 1.97–2.43 Å, 0 to 2 Mn at 1.90–2.22 Å
Volume 894.9 Å³ per formula unit, formation energy -3362 kcal/mol

---

Ta2ReCo
Space group Imm2 (No. 44), 8 atoms in the conventional cell
Cell: a = 3.170 Å, b = 4.399 Å, c = 8.860 Å
Ta ×2 at 0.0000 0.5000 0.9955; neighbours 4 Co at 2.70–3.14 Å, 4 Re at 2.71 Å, 6 Ta at 2.80–3.17 Å
Ta ×2 at 0.5000 0.5000 0.2564; neighbours 4 Re at 2.67–3.17 Å, 4 Co at 2.71 Å, 6 Ta at 2.80–3.17 Å
Co ×2 at 0.0000 0.0000 0.2492; neighbours 8 Ta at 2.70–3.14 Å, 4 Re at 2.73–3.12 Å, 2 Co at 3.17 Å
Re ×2 at 0.5000 0.0000 0.9990; neighbours 8 Ta at 2.67–3.17 Å, 4 Co at 2.73–3.12 Å, 2 Re at 3.17 Å
Volume 61.8 Å³ per formula unit, formation energy -10 kcal/mol

---

U2W3Si4
Space group P2_1/c (No. 14), 18 atoms in the conventional cell
Cell: a = 6.828 Å, b = 6.850 Å, c = 6.751 Å, β = 109.72 °
U ×4 at 0.3126 0.3345 0.9420; neighbours 7 Si at 2.81–2.98 Å, 8 W at 3.16–3.67 Å, 3 U at 3.31–3.57 Å
Si ×4 at 0.9973 0.1333 0.6320; neighbours 5 W at 2.55–2.67 Å, 1 Si at 2.56 Å, 3 U at 2.81–2.86 Å
Si ×4 at 0.5893 0.4545 0.3684; neighbours 4 W at 2.52–2.66 Å, 1 Si at 2.55 Å, 4 U at 2.81–2.98 Å
W ×4 at 0.7465 0.3386 0.7530; neighbours 6 Si at 2.52–2.61 Å, 4 W at 3.02–3.59 Å, 6 U at 3.16–3.67 Å
W ×2 at 0.0000 0.5000 0.5000; neighbours 6 Si at 2.64–2.67 Å, 4 W at 3.02 Å, 4 U at 3.23 Å
Volume 148.6 Å³ per formula unit, formation energy -80 kcal/mol

---

SmCr2B6
Space group Immm (No. 71), 18 atoms in the conventional cell
Cell: a = 3.078 Å, b = 6.525 Å, c = 8.302 Å
Sm ×2 at 0.0000 0.5000 0.0000; neighbours 16 B at 2.80–2.96 Å, 2 Sm at 3.08 Å, 8 Cr at 3.25–3.51 Å
Cr ×4 at 0.5000 0.5000 0.3452; neighbours 10 B at 2.11–2.21 Å, 3 Cr at 2.57–3.08 Å, 4 Sm at 3.25–3.51 Å
B ×4 at 0.5000 0.8587 0.0000; neighbours 3 B at 1.75–1.84 Å, 4 Cr at 2.21 Å, 2 Sm at 2.80 Å
B ×8 at 0.5000 0.7624 0.1965; neighbours 3 B at 1.75–1.78 Å, 3 Cr at 2.11–2.21 Å, 3 Sm at 2.82–2.96 Å
Volume 83.4 Å³ per formula unit, formation energy -117 kcal/mol